## BaLa4Cr4TiO15 polymorphs (computed, ±7 meV/atom)

a) Cmmm, 292.7 Å³ per formula unit, relative energy 26 meV/atom; a = 5.510 Å, b = 27.364 Å, c = 3.882 Å
   Ba: 12 O at 2.75–2.87 Å
   La: 12 O at 2.59–2.82 Å
   Ti: 6 O at 1.93 Å
   Cr: 6 O at 1.93–1.97 Å
   O: 0 to 2 Ti at 1.93 Å, 0 to 2 Ba at 2.75–2.87 Å, 2 to 4 La at 2.59–2.82 Å, 0 to 2 Cr at 1.93–1.97 Å

b) Imma, 294.7 Å³ per formula unit, relative energy 0 meV/atom; a = 7.756 Å, b = 27.319 Å, c = 5.564 Å
   Ba: 12 O at 2.62–2.94 Å
   La: 12 O at 2.41–3.16 Å
   Ti: 6 O at 1.95 Å
   Cr: 6 O at 1.96–1.99 Å
   O: 0 to 2 Ti at 1.95 Å, 0 to 2 Cr at 1.96–1.99 Å, 2 to 4 La at 2.41–3.16 Å, 0 to 2 Ba at 2.62–2.94 Å

---

## BaLa4Ti4O15 polymorphs

1) P3c1, 299.3 Å³ per formula unit, relative energy 0 meV/atom; a = 5.552 Å, c = 22.423 Å
   Ba: 12 O at 2.67–3.06 Å
   La: 12 O at 2.44–3.25 Å
   Ti: 6 O at 1.82–2.15 Å
   O: 1 to 2 Ti at 1.82–2.15 Å, 2 to 4 La at 2.44–3.25 Å, 0 to 2 Ba at 2.67–3.06 Å

2) P-3c1, 292.9 Å³ per formula unit, relative energy 6 meV/atom; a = 5.559 Å, c = 21.889 Å
   Ba: 12 O at 2.65–2.91 Å
   La: 12 O at 2.45–3.13 Å
   Ti: 6 O at 1.85–2.11 Å
   O: 1 to 2 Ti at 1.85–2.11 Å, 2 to 4 La at 2.45–3.13 Å, 0 to 2 Ba at 2.65–2.91 Å

---

## BaLaBr5 polymorphs (±5 kJ/mol)

a) P2_1/c, 220.6 Å³ per formula unit, relative energy 0.0 kJ/mol; a = 7.393 Å, b = 16.085 Å, c = 16.539 Å, β = 116.2 °
   Ba: 10 Br at 3.21–4.12 Å
   La: 8 Br at 2.90–3.37 Å
   Br: 1 to 2 La at 2.90–3.37 Å, 1 to 4 Ba at 3.21–4.12 Å
b) P2_12_12_1, 226.7 Å³ per formula unit, relative energy 1.9 kJ/mol; a = 7.351 Å, b = 10.641 Å, c = 11.594 Å
   Ba: 9 Br at 3.21–4.12 Å
   La: 8 Br at 2.93–3.17 Å
   Br: 1 to 2 La at 2.93–3.17 Å, 1 to 2 Ba at 3.21–4.12 Å
c) P2_1/m, 246.6 Å³ per formula unit, relative energy 30.1 kJ/mol; a = 7.903 Å, b = 4.613 Å, c = 13.537 Å, β = 92.3 °
   Ba: 8 Br at 3.15–3.55 Å
   La: 7 Br at 2.90–3.10 Å
   Br: 0 to 3 La at 2.90–3.10 Å, 0 to 3 Ba at 3.15–3.55 Å
d) P2_1/m, 242.1 Å³ per formula unit, relative energy 39.7 kJ/mol; a = 7.615 Å, b = 4.445 Å, c = 14.315 Å, β = 92.2 °
   Ba: 7 Br at 3.14–3.46 Å
   La: 8 Br at 3.03–3.10 Å
   Br: 0 to 3 La at 3.03–3.10 Å, 0 to 3 Ba at 3.14–3.46 Å